Crystal structures (computed, machine-learned potential, ±1.2 kcal/mol per atom)

### InH3C2O5
Space group I-42d (No. 122), 88 atoms in the conventional cell
Cell: a = 12.332 Å, c = 6.100 Å
In ×8 at 0.6451 0.7500 0.1250
H ×16 at 0.5601 0.8754 0.5878
H ×8 at 0.7500 0.8804 0.3750
C ×16 at 0.4899 0.8552 0.4859
O ×8 at 0.7500 0.8017 0.3750
O ×16 at 0.5034 0.8118 0.3017
O ×16 at 0.3979 0.8770 0.5638
Volume 116.0 Å³ per formula unit, formation energy -308 kcal/mol

### HfU3S3
Space group Pm-3m (No. 221), 7 atoms in the conventional cell
Cell: a = 5.309 Å
Hf ×1 at 0.5000 0.5000 0.5000
U ×3 at 0.0000 0.0000 0.5000
S ×3 at 0.5000 0.5000 0.0000
Volume 149.6 Å³ per formula unit, formation energy -190 kcal/mol

### Rb2PbCl5
Space group P-1 (No. 2), 32 atoms in the conventional cell
Cell: a = 7.839 Å, b = 10.363 Å, c = 12.870 Å, α = 91.21 °, β = 103.05 °, γ = 92.16 °
Rb ×2 at 0.9844 0.9272 0.6593
Rb ×2 at 0.5238 0.0678 0.8336
Rb ×2 at 0.9491 0.7730 0.0232
Rb ×2 at 0.5281 0.2258 0.4988
Pb ×2 at 0.0012 0.4458 0.6662
Pb ×2 at 0.5323 0.5808 0.7965
Cl ×2 at 0.8148 0.4911 0.8919
Cl ×2 at 0.2625 0.6763 0.6860
Cl ×2 at 0.4700 0.6689 0.9582
Cl ×2 at 0.5986 0.5031 0.6265
Cl ×2 at 0.7002 0.7920 0.7734
Cl ×2 at 0.8618 0.2123 0.7137
Cl ×2 at 0.6596 0.6284 0.2100
Cl ×2 at 0.1102 0.3484 0.5044
Cl ×2 at 0.3091 0.0195 0.5831
Cl ×2 at 0.7969 0.0369 0.0738
Volume 254.3 Å³ per formula unit, formation energy -291 kcal/mol

### Cs2NaAl3F12
Space group R-3m (No. 166), 54 atoms in the conventional cell
Cell: a = 6.990 Å, c = 18.087 Å
Cs ×6 at 0.3333 0.6667 0.2876
Na ×3 at 0.0000 0.0000 0.0000
Al ×9 at 0.8333 0.1667 0.1667
F ×18 at 0.3553 0.1777 0.2632
F ×18 at 0.1251 0.8749 0.1724
Volume 255.1 Å³ per formula unit, formation energy -1542 kcal/mol

### K2NdI5
Space group Pnma (No. 62), 32 atoms in the conventional cell
Cell: a = 14.129 Å, b = 9.720 Å, c = 8.969 Å
K ×8 at 0.6725 0.5048 0.9375
Nd ×4 at 0.9942 0.2500 0.9191
I ×4 at 0.8149 0.2500 0.1274
I ×8 at 0.9235 0.5468 0.8278
I ×4 at 0.9944 0.2500 0.5628
I ×4 at 0.7105 0.2500 0.6613
Volume 307.9 Å³ per formula unit, formation energy -313 kcal/mol

### TmB4
Space group P4/mbm (No. 127), 20 atoms in the conventional cell
Cell: a = 7.026 Å, c = 3.966 Å
Tm ×4 at 0.6814 0.1814 0.0000
B ×4 at 0.4134 0.0866 0.5000
B ×4 at 0.5000 0.5000 0.7980
B ×8 at 0.8231 0.9616 0.5000
Volume 48.9 Å³ per formula unit, formation energy -70 kcal/mol